## Relaxed crystal structures (calculated, from a machine-learned potential, ±0.05 eV/atom)

Ti2CoGa
Space group F-43m (No. 216), 16 atoms in the conventional cell
Cell: a = 6.111 Å
Ti ×4 at 0.2500 0.2500 0.7500
Ti ×4 at 0.5000 0.0000 0.5000
Ga ×4 at 0.0000 0.0000 0.5000
Co ×4 at 0.7500 0.7500 0.2500
Volume 57.1 Å³ per formula unit, formation energy -0.262 eV/atom
Same arrangement of atoms: Li2PtSn, Li2PdGe, Mn2NiSb, Mn2RuGe

---

Ba4Ga2S7
Space group P2_1/m (No. 11), 26 atoms in the conventional cell
Cell: a = 8.964 Å, b = 7.058 Å, c = 11.779 Å, β = 108.73 °
Ba ×2 at 0.9876 0.7500 0.6127
Ba ×2 at 0.9241 0.7500 0.0665
Ba ×2 at 0.4673 0.7500 0.8177
Ba ×2 at 0.3716 0.7500 0.3918
Ga ×2 at 0.7339 0.7500 0.3108
Ga ×2 at 0.3128 0.7500 0.0811
S ×2 at 0.9942 0.7500 0.3429
S ×2 at 0.1607 0.7500 0.8874
S ×2 at 0.5837 0.7500 0.1090
S ×4 at 0.3137 0.5015 0.5887
S ×4 at 0.7585 0.5053 0.8324
Volume 352.9 Å³ per formula unit, formation energy -1.922 eV/atom

---

Mn2Pd4Ge3
Space group Pm (No. 6), 72 atoms in the conventional cell
Cell: a = 6.860 Å, b = 3.156 Å, c = 49.087 Å, β = 90.08 °
Mn: neighbours 5 Ge at 2.51–3.04 Å, 6 Pd at 2.74–3.01 Å, 3 to 5 Mn at 3.16–3.70 Å
Ge: neighbours 3 to 8 Pd at 2.46–2.67 Å, 1 to 6 Mn at 2.51–3.04 Å
Pd: neighbours 4 to 5 Ge at 2.46–2.67 Å, 0 to 6 Mn at 2.74–3.01 Å, 3 to 8 Pd at 2.93–3.16 Å
Volume 132.8 Å³ per formula unit, formation energy -0.482 eV/atom

---

SrMn2Si2O10
Space group P1 (No. 1), 30 atoms in the conventional cell
Cell: a = 5.311 Å, b = 5.447 Å, c = 13.077 Å, α = 88.90 °, β = 89.30 °, γ = 68.07 °
Sr ×1 at 0.6622 0.6586 0.7488
Sr ×1 at 0.3412 0.3379 0.2513
Mn ×1 at 0.0093 0.4948 0.9991
Mn ×1 at 0.5009 0.9990 0.5002
Mn ×1 at 0.5054 0.9908 0.0009
Mn ×1 at 0.0007 0.4990 0.4998
Si ×1 at 0.0036 0.9683 0.3675
Si ×1 at 0.9980 0.0300 0.6325
Si ×1 at 0.9820 0.9690 0.1303
Si ×1 at 0.0199 0.0295 0.8697
O ×1 at 0.6294 0.6641 0.0489
O ×1 at 0.3417 0.3655 0.9508
O ×1 at 0.6539 0.6048 0.4276
O ×1 at 0.3471 0.3937 0.5724
O ×1 at 0.6719 0.5855 0.3273
O ×1 at 0.3283 0.4139 0.6727
O ×1 at 0.1043 0.6541 0.1153
O ×1 at 0.8844 0.3428 0.8884
O ×1 at 0.6809 0.0936 0.3899
O ×1 at 0.3434 0.9057 0.8824
O ×1 at 0.3208 0.9046 0.6105
O ×1 at 0.6600 0.1055 0.1140
O ×1 at 0.8710 0.3411 0.6077
O ×1 at 0.1304 0.6568 0.3918
O ×1 at 0.1725 0.1255 0.4233
O ×1 at 0.8296 0.8720 0.5768
O ×1 at 0.1414 0.1343 0.0654
O ×1 at 0.8668 0.8586 0.9346
O ×1 at 0.0536 0.0265 0.2472
O ×1 at 0.9456 0.9744 0.7528
Volume 175.4 Å³ per formula unit, formation energy -2.354 eV/atom

---

BaMn5O11
Space group Cm (No. 8), 34 atoms in the conventional cell
Cell: a = 13.822 Å, b = 2.958 Å, c = 9.177 Å, β = 93.62 °
Ba ×2 at 0.2573 0.0000 0.8799
Mn ×2 at 0.0137 0.0000 0.7322
Mn ×2 at 0.4841 0.5000 0.2683
Mn ×2 at 0.3396 0.0000 0.5053
Mn ×2 at 0.1584 0.5000 0.4901
Mn ×2 at 0.0042 0.5000 0.0058
O ×2 at 0.4350 0.5000 0.9013
O ×2 at 0.0650 0.0000 0.1035
O ×2 at 0.1125 0.0000 0.6019
O ×2 at 0.3887 0.5000 0.4055
O ×2 at 0.0823 0.5000 0.8408
O ×2 at 0.4237 0.0000 0.1610
O ×2 at 0.2793 0.5000 0.6088
O ×2 at 0.2172 0.0000 0.3973
O ×2 at 0.4441 0.0000 0.6489
O ×2 at 0.0495 0.5000 0.3601
O ×2 at 0.2454 0.5000 0.0892
Volume 187.2 Å³ per formula unit, formation energy -1.818 eV/atom

---

SmZnGa
Space group P6_3mc (No. 186), 6 atoms in the conventional cell
Cell: a = 4.433 Å, c = 7.290 Å
Sm ×2 at 0.0000 0.0000 0.5002
Zn ×2 at 0.3333 0.6667 0.7186
Ga ×2 at 0.3333 0.6667 0.2811
Volume 62.0 Å³ per formula unit, formation energy -0.648 eV/atom
Same arrangement of atoms: CeZnGa, PrZnGa, CeCuSn, LaCuPb